Relaxed crystal structures (calculated, machine-learned potential, ±0.05 eV per atom)

Na3AuN2
Space group I4_1/amd (No. 141), 48 atoms in the conventional cell, origin choice 2
Cell: a = 8.258 Å, c = 12.648 Å
Na ×8 at 0.5000 0.2500 0.7424; neighbours 2 N at 2.24 Å
Na ×16 at 0.7812 0.9688 0.6250; neighbours 4 N at 2.61–2.68 Å
Au ×8 at 0.0000 0.7500 0.4716; neighbours 2 N at 1.90 Å
N ×16 at 0.7694 0.7500 0.4692; neighbours 1 Au at 1.90 Å, 5 Na at 2.24–2.68 Å
Volume 107.8 Å³ per formula unit, formation energy 2.02 eV per formula unit
Same arrangement of atoms: Na3NiN2

BaMgLaTaO6
Space group F-43m (No. 216), 40 atoms in the conventional cell
Cell: a = 8.008 Å
Ba ×4 at 0.0000 0.5000 0.0000; neighbours 12 O at 2.83 Å
La ×4 at 0.0000 0.0000 0.0000; neighbours 12 O at 2.83 Å
Mg ×4 at 0.2500 0.7500 0.2500; neighbours 6 O at 2.03 Å
Ta ×4 at 0.7500 0.7500 0.2500; neighbours 6 O at 1.97 Å
O ×24 at 0.0040 0.7500 0.7500; neighbours 1 Ta at 1.97 Å, 1 Mg at 2.03 Å, 2 La at 2.83 Å, 2 Ba at 2.83 Å
Volume 128.4 Å³ per formula unit, formation energy -33.94 eV per formula unit
Same arrangement of atoms: SrCaZrNbO6, NaSrTbFeO6, SrEuFeWO6, CaPrFeHfO6

U2N2SO10
Space group Cmce (No. 64), 120 atoms in the conventional cell
Cell: a = 15.252 Å, b = 9.077 Å, c = 17.142 Å
U ×16 at 0.7783 0.3689 0.4053; neighbours 7 O at 1.76–2.49 Å
S ×8 at 0.2500 0.6178 0.2500; neighbours 4 O at 1.47 Å
N ×8 at 0.0000 0.3821 0.2530
N ×8 at 0.0000 0.6544 0.3946
O ×16 at 0.2434 0.6242 0.4546; neighbours 3 U at 2.42–2.49 Å
O ×16 at 0.1928 0.5259 0.2991; neighbours 1 S at 1.47 Å, 1 U at 2.35 Å
O ×16 at 0.8056 0.2099 0.3003; neighbours 1 S at 1.47 Å, 1 U at 2.35 Å
O ×16 at 0.8895 0.3572 0.4318; neighbours 1 U at 1.76 Å
O ×16 at 0.6646 0.3787 0.3871; neighbours 1 U at 1.76 Å
Volume 296.7 Å³ per formula unit, formation energy -19.37 eV per formula unit

Ce5Ru19P12
Space group P-62m (No. 189), 36 atoms in the conventional cell
Cell: a = 12.507 Å, c = 3.946 Å
Ce ×3 at 0.1860 0.1860 0.0000; neighbours 8 P at 3.05–3.74 Å, 10 Ru at 3.05–3.33 Å, 4 Ce at 3.95–4.03 Å
Ce ×2 at 0.3333 0.6667 0.5000; neighbours 6 P at 2.97 Å, 12 Ru at 3.12–3.68 Å, 2 Ce at 3.95 Å
P ×3 at 0.8146 0.8146 0.5000; neighbours 5 Ru at 2.32–2.36 Å, 4 Ce at 3.05 Å
P ×6 at 0.1711 0.4773 0.0000; neighbours 7 Ru at 2.29–2.79 Å, 3 Ce at 2.97–3.74 Å
P ×3 at 0.3731 0.3731 0.5000; neighbours 7 Ru at 2.28–2.50 Å, 2 Ce at 3.06 Å
Ru ×3 at 0.5555 0.5555 0.5000; neighbours 5 P at 2.28–2.79 Å, 8 Ru at 2.81–2.87 Å, 2 Ce at 3.68 Å
Ru ×3 at 0.7157 0.7157 0.0000; neighbours 4 P at 2.29–2.33 Å, 6 Ru at 2.80 Å, 2 Ce at 3.13 Å
Ru ×6 at 0.1838 0.3779 0.5000; neighbours 4 P at 2.36–2.40 Å, 5 Ru at 2.80 Å, 3 Ce at 3.12 Å
Ru ×6 at 0.3666 0.4918 0.0000; neighbours 4 P at 2.29–2.50 Å, 5 Ru at 2.71–2.87 Å, 3 Ce at 3.12–3.33 Å
Ru ×1 at 0.0000 0.0000 0.5000; neighbours 3 P at 2.32 Å, 6 Ce at 3.05 Å
Volume 534.6 Å³ per formula unit, formation energy -32.60 eV per formula unit
Same arrangement of atoms: Dy5Co19P12, Yb5Co19P12, Dy5Ru19P12, La5Ir19P12

Ga3H6CP3NO13
Space group Pbca (No. 61), 216 atoms in the conventional cell
Cell: a = 10.133 Å, b = 16.910 Å, c = 14.157 Å
Ga ×8 at 0.1085 0.1952 0.2542; neighbours 4 O at 1.82 Å
Ga ×8 at 0.1220 0.8967 0.4428; neighbours 5 O at 1.84–1.99 Å
Ga ×8 at 0.3373 0.3098 0.0328; neighbours 5 O at 1.83–1.99 Å
P ×8 at 0.3581 0.3016 0.2488; neighbours 4 O at 1.51–1.54 Å
P ×8 at 0.1298 0.0855 0.4313; neighbours 4 O at 1.52–1.54 Å
P ×8 at 0.1275 0.1575 0.0456; neighbours 4 O at 1.52–1.56 Å
H ×8 at 0.0170 0.5365 0.3678; neighbours 1 N at 1.02 Å
H ×8 at 0.0337 0.4384 0.3828; neighbours 1 N at 1.03 Å
H ×8 at 0.1645 0.4967 0.3855; neighbours 1 N at 1.03 Å
H ×8 at 0.9979 0.4772 0.2169; neighbours 1 C at 1.08 Å
H ×8 at 0.1429 0.5350 0.2253; neighbours 1 C at 1.09 Å
H ×8 at 0.1541 0.4303 0.2349; neighbours 1 C at 1.08 Å
C ×8 at 0.0939 0.4817 0.2500; neighbours 3 H at 1.08 Å, 1 N at 1.48 Å
N ×8 at 0.0748 0.4883 0.3536; neighbours 3 H at 1.02 Å, 1 C at 1.48 Å
O ×8 at 0.1497 0.0017 0.3940; neighbours 1 P at 1.52 Å, 1 Ga at 1.93 Å
O ×8 at 0.0791 0.1369 0.1473; neighbours 1 P at 1.56 Å, 1 Ga at 1.83 Å
O ×8 at 0.1770 0.2421 0.0422; neighbours 1 P at 1.52 Å, 1 Ga at 1.99 Å
O ×8 at 0.2677 0.1184 0.4502; neighbours 1 P at 1.53 Å, 1 Ga at 1.83 Å
O ×8 at 0.2335 0.0957 0.0221; neighbours 1 P at 1.54 Å, 1 Ga at 1.85 Å
O ×8 at 0.3228 0.3427 0.1563; neighbours 1 P at 1.53 Å, 1 Ga at 1.84 Å
O ×8 at 0.3230 0.3596 0.3264; neighbours 1 P at 1.51 Å, 1 Ga at 1.85 Å
O ×8 at 0.0604 0.1348 0.3547; neighbours 1 P at 1.54 Å, 1 Ga at 1.82 Å
O ×8 at 0.0121 0.1438 0.9779; neighbours 1 P at 1.53 Å, 1 Ga at 1.94 Å
O ×8 at 0.4006 0.2130 0.9902; neighbours 2 Ga at 1.86–1.99 Å
O ×8 at 0.0494 0.0842 0.5222; neighbours 1 P at 1.52 Å, 1 Ga at 1.84 Å
O ×8 at 0.2823 0.2233 0.2600; neighbours 1 P at 1.54 Å, 1 Ga at 1.83 Å
O ×8 at 0.5063 0.2833 0.2507; neighbours 1 P at 1.53 Å, 1 Ga at 1.82 Å
Volume 303.2 Å³ per formula unit, formation energy -46.75 eV per formula unit

Rb2Pd3S2
Space group Fddd (No. 70), 112 atoms in the conventional cell, origin choice 2
Cell: a = 7.965 Å, b = 10.451 Å, c = 32.722 Å
Rb ×32 at 0.6398 0.9500 0.9210; neighbours 6 S at 3.26–4.24 Å
Pd ×32 at 0.9087 0.9976 0.2649; neighbours 1 S at 2.30 Å
Pd ×16 at 0.0000 0.0000 0.0000; neighbours 2 S at 2.35 Å
S ×32 at 0.4891 0.6050 0.9365; neighbours 1 S at 2.20 Å, 2 Pd at 2.30–2.35 Å, 6 Rb at 3.26–4.24 Å
Volume 170.2 Å³ per formula unit, formation energy -1.87 eV per formula unit